Crystal structures (calculated, from a machine-learned potential, ±0.05 eV/atom)

### Na7Ni17O24
Space group P-1 (No. 2), 48 atoms in the conventional cell
Cell: a = 5.919 Å, b = 5.927 Å, c = 14.552 Å, α = 90.46 °, β = 90.60 °, γ = 118.93 °
Na ×2 at 0.6610 0.3180 0.1695
Na ×1 at 0.0000 0.0000 0.5000
Na ×2 at 0.1679 0.8332 0.6654
Na ×2 at 0.3375 0.1788 0.8346
Ni ×2 at 0.8322 0.6722 0.3312
Ni ×1 at 0.0000 0.0000 0.0000
Ni ×2 at 0.6692 0.3359 0.6649
Ni ×2 at 0.8418 0.6774 0.8322
Ni ×1 at 0.5000 0.5000 0.0000
Ni ×1 at 0.0000 0.5000 0.0000
Ni ×2 at 0.3284 0.1611 0.3341
Ni ×1 at 0.0000 0.5000 0.5000
Ni ×2 at 0.1625 0.8263 0.1669
Ni ×1 at 0.5000 0.5000 0.5000
Ni ×1 at 0.5000 0.0000 0.0000
Ni ×1 at 0.5000 0.0000 0.5000
O ×2 at 0.7961 0.6250 0.5823
O ×2 at 0.8509 0.6548 0.0731
O ×2 at 0.9789 0.0035 0.7496
O ×2 at 0.6513 0.3488 0.4261
O ×2 at 0.6956 0.3521 0.9242
O ×2 at 0.1476 0.8421 0.9269
O ×2 at 0.4726 0.4973 0.2642
O ×2 at 0.8227 0.1874 0.5884
O ×2 at 0.9638 0.4753 0.7434
O ×2 at 0.6942 0.8483 0.9239
O ×2 at 0.3714 0.1932 0.5872
O ×2 at 0.4565 0.9572 0.2612
Volume 446.8 Å³ per formula unit, formation energy -1.316 eV/atom

### Na8Ga3NbSi4P2O24
Space group P1 (No. 1), 126 atoms in the conventional cell
Cell: a = 8.838 Å, b = 8.853 Å, c = 21.371 Å, α = 90.32 °, β = 90.10 °, γ = 119.91 °
Na: neighbours 6 to 8 O at 2.28–3.04 Å
Nb: neighbours 6 O at 1.88–2.10 Å
Ga: neighbours 6 O at 1.86–2.26 Å
Si: neighbours 4 O at 1.59–1.67 Å
P: neighbours 4 O at 1.52–1.57 Å
O: neighbours 0 to 1 P at 1.52–1.57 Å, 0 to 1 Ga at 1.86–2.26 Å, 1 to 3 Na at 2.28–3.04 Å, 0 to 1 Si at 1.59–1.67 Å, 0 to 1 Nb at 1.88–2.10 Å
Volume 483.1 Å³ per formula unit, formation energy -2.631 eV/atom

### CrV3O8
Space group P1 (No. 1), 12 atoms in the conventional cell
Cell: a = 5.662 Å, b = 5.711 Å, c = 5.796 Å, α = 61.71 °, β = 61.27 °, γ = 60.73 °
V ×1 at 0.5093 0.4523 0.4595
V ×1 at 0.9505 0.5349 0.5098
V ×1 at 0.0485 0.9876 0.5274
Cr ×1 at 0.0097 0.4941 0.0046
O ×1 at 0.2027 0.2788 0.2815
O ×1 at 0.2387 0.7486 0.7467
O ×1 at 0.2465 0.7398 0.2950
O ×1 at 0.2481 0.2947 0.7246
O ×1 at 0.7424 0.2827 0.6930
O ×1 at 0.7372 0.7002 0.2737
O ×1 at 0.8002 0.7415 0.7296
O ×1 at 0.7662 0.2450 0.2546
Volume 136.2 Å³ per formula unit, formation energy -2.244 eV/atom

### BaLa4Mn5O15
Space group C2/m (No. 12), 50 atoms in the conventional cell
Cell: a = 16.456 Å, b = 5.494 Å, c = 6.722 Å, β = 105.77 °
Ba ×2 at 0.5000 0.5000 0.0000
La ×4 at 0.5989 0.0000 0.4037
La ×4 at 0.7002 0.5000 0.7978
Mn ×4 at 0.7011 0.5000 0.2997
Mn ×4 at 0.8997 0.5000 0.1010
Mn ×2 at 0.5000 0.5000 0.5000
O ×4 at 0.7500 0.2500 0.5000
O ×8 at 0.8420 0.7448 0.9018
O ×8 at 0.9493 0.2567 0.3095
O ×4 at 0.8038 0.5000 0.2157
O ×4 at 0.8963 0.0000 0.5911
O ×2 at 0.5000 0.0000 0.0000
Volume 292.4 Å³ per formula unit, formation energy -2.902 eV/atom

### Tb2Ni2Sn
Space group Immm (No. 71), 10 atoms in the conventional cell
Cell: a = 4.259 Å, b = 5.574 Å, c = 8.328 Å
Tb ×4 at 0.5000 0.5000 0.2032
Ni ×4 at 0.0000 0.7157 0.0000
Sn ×2 at 0.5000 0.0000 0.0000
Volume 98.9 Å³ per formula unit, formation energy -0.644 eV/atom

### K2CaZrH16C8O24
Space group I-4 (No. 82), 104 atoms in the conventional cell
Cell: a = 11.301 Å, c = 8.756 Å
K ×2 at 0.0000 0.0000 0.5000
K ×2 at 0.0000 0.5000 0.2500
Ca ×2 at 0.0000 0.5000 0.7500
Zr ×2 at 0.5000 0.5000 0.5000
H ×8 at 0.9079 0.7479 0.5168
H ×8 at 0.8338 0.7540 0.3676
H ×8 at 0.7528 0.6666 0.1164
H ×8 at 0.7425 0.5924 0.2641
C ×8 at 0.9980 0.7789 0.7986
C ×8 at 0.0065 0.7321 0.9622
O ×8 at 0.9943 0.8904 0.7893
O ×8 at 0.0055 0.8137 0.0639
O ×8 at 0.9949 0.7069 0.6923
O ×8 at 0.0139 0.6252 0.9834
O ×8 at 0.8529 0.7972 0.4605
O ×8 at 0.7937 0.6475 0.2112
Volume 559.1 Å³ per formula unit, formation energy -1.526 eV/atom